## Numbers of I neighbours of Sn, 42 sites with I alone (computed, machine-learned potential)

neighbours  share
4           19%
6           67%
7           7%
8           7%

---

## Mixtures of solids and their lowest-energy products at 0 K

SnI4 + Th → Sn + ThI4
Formation energies (kcal/mol): SnI4 -49; Th 0; Sn 0; ThI4 -160.
ΔE = 1×(0) + 1×(-160) − 1×(-49) − 1×(0) = -111 ± 3 kcal/mol

InI3 + Ho → In + HoI3
Formation energies (kcal/mol): InI3 -53.5; Ho 0.0; In 0.0; HoI3 -138.8.
ΔE = 1×(0.0) + 1×(-138.8) − 1×(-53.5) − 1×(0.0) ≈ -85 ± 2 kcal/mol

ScN + ErN: no products of lower energy found

7 NiTe + 21 In2Te3 → 6 In7Te10 + 2 Ni3Te4 + NiTe2
Formation energies (kcal/mol): NiTe -13.1; In2Te3 -45.4; In7Te10 -158.7; Ni3Te4 -47.8; NiTe2 -20.4.
ΔE = 6×(-158.7) + 2×(-47.8) + 1×(-20.4) − 7×(-13.1) − 21×(-45.4) ≈ -23 ± 30 kcal/mol

CsI + Rb: no products of lower energy found

TiCl4 + CeCl3: no products of lower energy found

---

SnI4 + AsI3: no products of lower energy found

NbBr5 + Au: no products of lower energy found

MnF2 + MgF2: no products of lower energy found